# Crystal structures (calculated, from a machine-learned potential, ±0.7 kcal/mol per atom)

### KAuI3
Space group P2_1/c (No. 14), 20 atoms in the conventional cell
Cell: a = 7.184 Å, b = 9.151 Å, c = 13.251 Å, β = 120.41 °
K ×4 at 0.1880 0.1185 0.7492; neighbours 9 I at 3.58–3.88 Å
Au ×2 at 0.5000 0.5000 0.0000; neighbours 4 I at 2.64 Å
Au ×2 at 0.0000 0.5000 0.5000; neighbours 4 I at 2.58–3.17 Å
I ×4 at 0.7394 0.1542 0.0368; neighbours 1 Au at 2.58 Å, 3 K at 3.61–3.88 Å
I ×4 at 0.3480 0.9913 0.2711; neighbours 2 Au at 2.65–3.17 Å, 3 K at 3.62–3.85 Å
I ×4 at 0.1656 0.1591 0.4648; neighbours 1 Au at 2.64 Å, 3 K at 3.58–3.71 Å
Volume 187.8 Å³ per formula unit, formation energy -79 kcal/mol

---

### K3Au3I8
Space group C2/c (No. 15), 56 atoms in the conventional cell
Cell: a = 12.787 Å, b = 8.228 Å, c = 19.879 Å, β = 98.88 °
K ×8 at 0.3106 0.0056 0.9125; neighbours 9 I at 3.49–4.29 Å
K ×4 at 0.5000 0.4674 0.7500; neighbours 8 I at 3.45–4.18 Å
Au ×4 at 0.0000 0.0000 0.5000; neighbours 4 I at 2.64 Å
Au ×8 at 0.3992 0.9956 0.6987; neighbours 3 I at 2.57–3.40 Å
I ×8 at 0.4792 0.7759 0.6299; neighbours 1 Au at 2.57 Å, 3 K at 3.47–4.29 Å
I ×8 at 0.7104 0.2057 0.7466; neighbours 1 Au at 2.57 Å, 4 K at 3.45–4.18 Å
I ×8 at 0.1945 0.9486 0.5623; neighbours 1 Au at 2.64 Å, 2 K at 3.55–3.68 Å
I ×8 at 0.5675 0.2688 0.9247; neighbours 2 Au at 2.65–3.40 Å, 4 K at 3.71–4.06 Å
Volume 516.6 Å³ per formula unit, formation energy -234 kcal/mol

---

### K6NaAu2IO8
Space group P2/c (No. 13), 36 atoms in the conventional cell
Cell: a = 7.010 Å, b = 9.724 Å, c = 11.892 Å, β = 122.83 °
K ×4 at 0.9894 0.6628 0.5889; neighbours 6 O at 2.62–3.06 Å, 1 I at 3.39 Å
K ×2 at 0.0000 0.3561 0.7500; neighbours 6 O at 2.73–2.93 Å
K ×4 at 0.4709 0.8183 0.5888; neighbours 5 O at 2.64–2.90 Å, 1 I at 3.31 Å
K ×2 at 0.5000 0.1559 0.7500; neighbours 4 O at 2.60–2.67 Å
Na ×2 at 0.5000 0.5064 0.2500; neighbours 6 O at 2.34–2.49 Å, 2 I at 2.97 Å
Au ×2 at 0.0000 0.0456 0.2500; neighbours 2 O at 2.01 Å
Au ×2 at 0.0000 0.0000 0.5000; neighbours 2 O at 1.99 Å
I ×2 at 0.5000 0.5000 0.5000; neighbours 6 O at 1.88–1.90 Å, 2 Na at 2.97 Å, 4 K at 3.31–3.39 Å
O ×4 at 0.7379 0.5718 0.9864; neighbours 1 I at 1.89 Å, 1 Na at 2.49 Å, 4 K at 2.66–2.73 Å
O ×4 at 0.7829 0.0560 0.3104; neighbours 2 Au at 1.99 Å, 4 K at 2.64–3.06 Å
O ×4 at 0.7110 0.4191 0.1663; neighbours 1 I at 1.88 Å, 1 Na at 2.34 Å, 4 K at 2.62–2.77 Å
O ×4 at 0.4974 0.6613 0.4087; neighbours 1 I at 1.90 Å, 1 Na at 2.42 Å, 4 K at 2.60–2.93 Å
Volume 340.5 Å³ per formula unit, formation energy -526 kcal/mol